Relaxed crystal structure (computed, from a machine-learned potential, ±5 kJ/mol per atom)

### Li23Sr6
Space group Fm-3m (No. 225), 116 atoms in the conventional cell
Cell: a = 14.794 Å
Sr ×24 at 0.0000 0.0000 0.7053
Li ×4 at 0.0000 0.5000 0.5000
Li ×24 at 0.7500 0.2500 0.5000
Li ×32 at 0.8781 0.1219 0.8781
Li ×32 at 0.6771 0.3229 0.6771
Volume 809.5 Å³ per formula unit, formation energy −28 kJ/mol